Crystal structures (computed, ±5 kJ/mol per atom)

### Sr4Ta2O9
Space group P-1 (No. 2), 30 atoms in the conventional cell
Cell: a = 5.859 Å, b = 5.859 Å, c = 15.633 Å, α = 89.99 °, β = 89.98 °, γ = 60.01 °
Sr ×2 at 0.0003 0.9996 0.7501; neighbours 12 O at 2.53–3.35 Å
Sr ×1 at 0.0000 0.0000 0.5000; neighbours 6 O at 2.45 Å
Sr ×1 at 0.0000 0.0000 0.0000; neighbours 6 O at 2.45 Å
Sr ×2 at 0.6662 0.6671 0.6379; neighbours 6 O at 2.45–2.62 Å
Sr ×2 at 0.6676 0.6654 0.8622; neighbours 6 O at 2.45–2.62 Å
Ta ×2 at 0.6661 0.6679 0.1547; neighbours 6 O at 1.88–2.15 Å
Ta ×2 at 0.6668 0.6664 0.3453; neighbours 6 O at 1.88–2.15 Å
O ×2 at 0.4494 0.9614 0.2503; neighbours 2 Ta at 2.15 Å, 4 Sr at 2.53–3.34 Å
O ×2 at 0.3500 0.7315 0.3973; neighbours 1 Ta at 1.88 Å, 3 Sr at 2.45–2.96 Å
O ×2 at 0.3476 0.7347 0.1035; neighbours 1 Ta at 1.88 Å, 3 Sr at 2.45–2.94 Å
O ×2 at 0.7332 0.9176 0.3970; neighbours 1 Ta at 1.88 Å, 3 Sr at 2.45–2.95 Å
O ×2 at 0.7315 0.9202 0.1032; neighbours 1 Ta at 1.88 Å, 3 Sr at 2.45–2.95 Å
O ×2 at 0.5894 0.4501 0.2499; neighbours 2 Ta at 2.15 Å, 4 Sr at 2.53–3.35 Å
O ×2 at 0.9607 0.5898 0.2498; neighbours 2 Ta at 2.15 Å, 4 Sr at 2.53–3.34 Å
O ×2 at 0.0830 0.6485 0.8977; neighbours 1 Ta at 1.88 Å, 3 Sr at 2.45–2.97 Å
O ×2 at 0.0811 0.6518 0.6034; neighbours 1 Ta at 1.88 Å, 3 Sr at 2.45–2.94 Å
Volume 232.4 Å³ per formula unit, formation energy −4796 kJ/mol

### NaGaGeO4
Space group P2_1/c (No. 14), 84 atoms in the conventional cell
Cell: a = 8.849 Å, b = 8.246 Å, c = 17.900 Å, β = 119.44 °
Na ×4 at 0.7122 0.0253 0.4348; neighbours 6 O at 2.28–2.92 Å
Na ×4 at 0.9960 0.9526 0.2539; neighbours 4 O at 2.32–2.90 Å
Na ×4 at 0.6435 0.4653 0.4085; neighbours 6 O at 2.33–2.90 Å
Ga ×4 at 0.0323 0.2813 0.4210; neighbours 4 O at 1.82 Å
Ga ×4 at 0.6518 0.2752 0.0913; neighbours 4 O at 1.83 Å
Ga ×4 at 0.6866 0.7810 0.2677; neighbours 4 O at 1.82 Å
Ge ×4 at 0.6877 0.1711 0.2651; neighbours 4 O at 1.74 Å
Ge ×4 at 0.9750 0.1703 0.0764; neighbours 4 O at 1.74 Å
Ge ×4 at 0.6489 0.6664 0.0924; neighbours 4 O at 1.74 Å
O ×4 at 0.8793 0.2822 0.3051; neighbours 1 Ge at 1.74 Å, 1 Ga at 1.84 Å, 1 Na at 2.34 Å
O ×4 at 0.2144 0.1430 0.4512; neighbours 1 Ge at 1.74 Å, 1 Ga at 1.83 Å, 1 Na at 2.28 Å
O ×4 at 0.8716 0.9827 0.0472; neighbours 1 Ge at 1.74 Å, 1 Ga at 1.82 Å, 1 Na at 2.34 Å
O ×4 at 0.7501 0.9829 0.3162; neighbours 1 Ge at 1.75 Å, 1 Ga at 1.83 Å, 2 Na at 2.33–2.90 Å
O ×4 at 0.5484 0.2604 0.2958; neighbours 1 Ge at 1.74 Å, 1 Ga at 1.82 Å, 2 Na at 2.44–2.92 Å
O ×4 at 0.8874 0.2717 0.1319; neighbours 1 Ge at 1.74 Å, 1 Ga at 1.84 Å, 1 Na at 2.32 Å
O ×4 at 0.9204 0.2275 0.4808; neighbours 1 Ge at 1.75 Å, 1 Ga at 1.83 Å, 2 Na at 2.32–2.90 Å
O ×4 at 0.7666 0.7636 0.1908; neighbours 1 Ge at 1.74 Å, 1 Ga at 1.84 Å, 1 Na at 2.36 Å
O ×4 at 0.5936 0.1410 0.1549; neighbours 1 Ge at 1.74 Å, 1 Ga at 1.83 Å, 1 Na at 2.33 Å
O ×4 at 0.5421 0.2707 0.4762; neighbours 1 Ge at 1.75 Å, 1 Ga at 1.83 Å, 2 Na at 2.43–2.83 Å
O ×4 at 0.5854 0.4757 0.1091; neighbours 1 Ge at 1.74 Å, 1 Ga at 1.83 Å, 1 Na at 2.38 Å
O ×4 at 0.1990 0.1454 0.1404; neighbours 1 Ge at 1.75 Å, 1 Ga at 1.83 Å, 1 Na at 2.47 Å
Volume 94.8 Å³ per formula unit, formation energy −1461 kJ/mol

### Mg7Si4
Space group P1 (No. 1), 22 atoms in the conventional cell
Cell: a = 5.594 Å, b = 6.076 Å, c = 13.114 Å, α = 96.30 °, β = 93.95 °, γ = 100.76 °
Mg ×1 at 0.7322 0.7614 0.1626; neighbours 3 Si at 2.83–3.09 Å, 7 Mg at 3.17–3.34 Å
Mg ×1 at 0.5205 0.3430 0.2948; neighbours 3 Si at 2.69–2.84 Å, 7 Mg at 2.85–3.32 Å
Mg ×1 at 0.2735 0.0554 0.4621; neighbours 4 Si at 2.85–3.12 Å, 8 Mg at 3.05–3.26 Å
Mg ×1 at 0.9937 0.2444 0.2733; neighbours 4 Si at 2.69–2.90 Å, 7 Mg at 2.85–3.31 Å
Mg ×1 at 0.6171 0.2217 0.0695; neighbours 1 Si at 2.89 Å, 10 Mg at 3.00–3.35 Å
Mg ×1 at 0.4418 0.9566 0.6857; neighbours 3 Si at 2.70–2.77 Å, 8 Mg at 3.09–3.27 Å
Mg ×1 at 0.6147 0.4775 0.7083; neighbours 5 Si at 2.78–3.13 Å, 7 Mg at 2.94–3.27 Å
Mg ×1 at 0.3675 0.5705 0.5058; neighbours 2 Si at 2.81–3.01 Å, 9 Mg at 3.06–3.48 Å
Mg ×1 at 0.1788 0.5121 0.0803; neighbours 3 Si at 2.82–2.85 Å, 9 Mg at 3.19–3.51 Å
Mg ×1 at 0.0456 0.9560 0.9860; neighbours 3 Si at 2.66–2.80 Å, 8 Mg at 2.96–3.39 Å
Mg ×1 at 0.3452 0.2857 0.8730; neighbours 4 Si at 2.80–3.07 Å, 7 Mg at 2.94–3.36 Å
Mg ×1 at 0.5261 0.7988 0.9054; neighbours 3 Si at 2.80–2.85 Å, 8 Mg at 2.97–3.51 Å
Mg ×1 at 0.8975 0.8173 0.5973; neighbours 3 Si at 2.72–2.86 Å, 8 Mg at 2.94–3.48 Å
Mg ×1 at 0.8089 0.2883 0.5074; neighbours 3 Si at 2.71–2.73 Å, 9 Mg at 3.05–3.32 Å
Si ×1 at 0.8450 0.1244 0.8178; neighbours 2 Si at 2.43–2.61 Å, 5 Mg at 2.71–3.13 Å
Si ×1 at 0.2477 0.9640 0.1760; neighbours 1 Si at 2.38 Å, 6 Mg at 2.66–2.90 Å
Si ×1 at 0.9427 0.6392 0.3975; neighbours 2 Si at 2.39–2.46 Å, 6 Mg at 2.72–2.85 Å
Si ×1 at 0.1287 0.6274 0.7582; neighbours 2 Si at 2.44–2.51 Å, 6 Mg at 2.70–3.11 Å
Si ×1 at 0.8719 0.5078 0.8999; neighbours 2 Si at 2.43–2.51 Å, 5 Mg at 2.78–2.98 Å
Si ×1 at 0.2889 0.6936 0.2914; neighbours 3 Si at 2.38–2.46 Å, 6 Mg at 2.69–3.09 Å
Si ×1 at 0.6874 0.9064 0.3715; neighbours 2 Si at 2.39–2.46 Å, 4 Mg at 2.71–2.92 Å
Si ×1 at 0.1176 0.2484 0.6723; neighbours 2 Si at 2.44–2.61 Å, 6 Mg at 2.72–3.12 Å
Volume 216.7 Å³ per formula unit, formation energy 68 kJ/mol

### Zr6P2O
Space group C2/m (No. 12), 18 atoms in the conventional cell
Cell: a = 10.726 Å, b = 3.515 Å, c = 8.329 Å, β = 91.64 °
Zr ×4 at 0.6378 0.5000 0.0495; neighbours 2 O at 2.33 Å, 3 P at 2.67–2.81 Å, 1 Zr at 3.27 Å
Zr ×4 at 0.6401 0.5000 0.4421; neighbours 3 P at 2.66–2.80 Å, 11 Zr at 3.07–3.60 Å
Zr ×4 at 0.9382 0.5000 0.2543; neighbours 1 O at 2.24 Å, 3 P at 2.70–3.32 Å, 5 Zr at 3.17–3.60 Å
P ×4 at 0.7476 0.0000 0.2501; neighbours 9 Zr at 2.66–3.32 Å
O ×2 at 0.5000 0.0000 0.0000; neighbours 6 Zr at 2.24–2.33 Å
Volume 156.9 Å³ per formula unit, formation energy −1256 kJ/mol